Bond lengths by coordination number (computed, from a machine-learned potential)

bond,neighbours,"average length, median (Å)","average length, middle 80% (Å)",crystals,example
Mn–Br,4,2.49,2.48–2.50,4,Cs2MnBr4
Mn–Br,6,2.67,2.66–2.69,15,Li2MnBr4


bond,neighbours,"average length, median (Å)","average length, middle 80% (Å)",crystals,example
Mo(IV)–Cl,6,2.38,2.36–2.44,4,MoCl4


| bond | neighbours | average length, median (Å) | average length, middle 80% (Å) | crystals | example |
| --- | --- | --- | --- | --- | --- |
| Mo–Se | 6 | 2.53 | 2.51–2.55 | 427 | MoW3Se4S4 |


| bond | neighbours | average length, median (Å) | average length, middle 80% (Å) | crystals | example |
| --- | --- | --- | --- | --- | --- |
| Na–O | 2 | 2.28 | 2.23–2.37 | 12 | Na2SO2 |
| Na–O | 3 | 2.31 | 2.23–2.46 | 78 | KNa7Pb2O7 |
| Na–O | 4 | 2.35 | 2.28–2.45 | 778 | Na4Mn5O12 |
| Na–O | 5 | 2.41 | 2.33–2.48 | 1593 | Na10Ca4Sc4Si3S9O48 |
| Na–O | 6 | 2.44 | 2.36–2.52 | 4932 | NaH3C2O5 |
| Na–O | 7 | 2.49 | 2.41–2.57 | 1172 | Rb2Na2Al3Si3O12 |
| Na–O | 8 | 2.54 | 2.45–2.62 | 588 | Na14Ga4Ta4Si11SO48 |
| Na–O | 9 | 2.65 | 2.52–2.80 | 37 | Na2CO3 |
| Na–O | 10 | 2.65 | 2.60–2.79 | 17 | K4Na4Mo3W5O20 |
| Na–O | 12 | 2.81 | 2.70–2.93 | 346 | NaSrLaFeO6 |


{"bond": "Tl–O", "neighbours": "1", "average length, median (Å)": "2.63", "average length, middle 80% (Å)": "2.19–2.96", "crystals": "7", "example": "Tl2Ba2MgZn2Mn3O10"}
{"bond": "Tl–O", "neighbours": "2", "average length, median (Å)": "2.42", "average length, middle 80% (Å)": "2.31–2.77", "crystals": "21", "example": "TlBa2AlV2O7"}
{"bond": "Tl–O", "neighbours": "3", "average length, median (Å)": "2.52", "average length, middle 80% (Å)": "2.36–2.89", "crystals": "100", "example": "KTlO"}
{"bond": "Tl–O", "neighbours": "4", "average length, median (Å)": "2.49", "average length, middle 80% (Å)": "2.17–2.87", "crystals": "117", "example": "TlSr2YW2O7"}
{"bond": "Tl–O", "neighbours": "5", "average length, median (Å)": "2.84", "average length, middle 80% (Å)": "2.20–2.96", "crystals": "68", "example": "TlMgH12PO10"}
{"bond": "Tl–O", "neighbours": "6", "average length, median (Å)": "2.83", "average length, middle 80% (Å)": "2.23–2.96", "crystals": "213", "example": "TlBa2TaO6"}
{"bond": "Tl–O", "neighbours": "7", "average length, median (Å)": "2.92", "average length, middle 80% (Å)": "2.71–2.97", "crystals": "47", "example": "Tl2FeH12S2O14"}
{"bond": "Tl–O", "neighbours": "8", "average length, median (Å)": "2.92", "average length, middle 80% (Å)": "2.36–2.98", "crystals": "64", "example": "Tl2Mo2P2TeO14"}
{"bond": "Tl–O", "neighbours": "9", "average length, median (Å)": "2.95", "average length, middle 80% (Å)": "2.90–3.01", "crystals": "17", "example": "LiTl3Mo2O8"}
{"bond": "Tl–O", "neighbours": "10", "average length, median (Å)": "2.95", "average length, middle 80% (Å)": "2.92–3.02", "crystals": "14", "example": "Tl2MgGd2W4O16"}
{"bond": "Tl–O", "neighbours": "12", "average length, median (Å)": "2.89", "average length, middle 80% (Å)": "2.67–3.05", "crystals": "12", "example": "TlTcO3"}


| bond | neighbours | average length, median (Å) | average length, middle 80% (Å) | crystals | example |
| --- | --- | --- | --- | --- | --- |
| Na(I)–F | 6 | 2.29 | 2.21–2.36 | 52 | Rb2NaGaF6 |
| Na(I)–F | 7 | 2.38 | 2.36–2.41 | 6 | Na3HfF7 |
| Na(I)–F | 8 | 2.44 | 2.39–2.57 | 20 | Na3Sr4Al5F26 |
| Na(I)–F | 9 | 2.45 | 2.42–2.51 | 7 | NaYF4 |
| Na(I)–F | 12 | 2.76 | 2.64–2.90 | 8 | Na2LiYF6 |